# A3XFeS7 (P6_3), lattice parameter a in Å (computed, ±0.7%)

| A \ X | Al | Ga | In |
| --- | --- | --- | --- |
| La | 10.19 | 10.19 | 10.11 |
| Pr | 9.96 | 9.95 | 9.89 |
| Nd | 9.87 | 9.85 |  |
| Sm | 9.75 | 9.76 |  |
| Tb | 9.59 | 9.60 |  |
| Dy | 9.58 | 9.59 |  |